Lowest-energy products of mixtures of solids, 0 K (computed, machine-learned potential)

ZnSe + SrSe: no products of lower energy found
3 GeS + 2 Nd -> 3 Ge + Nd2S3   -991 ± 30 kJ/mol
ZnTe + Ho2Te3: no products of lower energy found
Yb2Se3 + Np -> NpSe + 2 YbSe   -211 ± 20 kJ/mol

---

TiCl4 + FeCl3: no products of lower energy found

PtO2 + 3 Pr2O3 ⟶ Pt + Pr6O11
Formation energies (kJ/mol): PtO2 -165.6; Pr2O3 -1797.9; Pt 0.0; Pr6O11 -5658.9.
ΔE = 1×(0.0) + 1×(-5658.9) − 1×(-165.6) − 3×(-1797.9) ≈ -100 ± 30 kJ/mol

Lu2Te3 + IrTe2: no products of lower energy found

RhBr3 + 3 Tl ⟶ Rh + 3 TlBr
Formation energies (kJ/mol): RhBr3 -200.9; Tl 0.0; Rh 0.0; TlBr -165.2.
ΔE = 1×(0.0) + 3×(-165.2) − 1×(-200.9) − 3×(0.0) ≈ -295 ± 13 kJ/mol

Re2O7 + 3 Gd2O3 ⟶ 2 Gd3ReO8
Formation energies (kJ/mol): Re2O7 -1287; Gd2O3 -1839; Gd3ReO8 -3563.
ΔE = 2×(-3563) − 1×(-1287) − 3×(-1839) = -322 ± 40 kJ/mol

IrI3 + GaI3: no products of lower energy found